# Relaxed crystal structure (calculated, machine-learned potential, ±0.03 eV/atom)

### MgMn2V4O12
Space group C2 (No. 5), 38 atoms in the conventional cell
Cell: a = 10.734 Å, b = 8.929 Å, c = 5.648 Å, β = 113.74 °
Mg ×2 at 0.0000 0.7316 0.0000
Mn ×2 at 0.0000 0.0901 0.0000
Mn ×2 at 0.0000 0.9175 0.5000
V ×4 at 0.7895 0.3975 0.0460
V ×4 at 0.7949 0.5900 0.5533
O ×4 at 0.6071 0.3996 0.9139
O ×4 at 0.8589 0.2369 0.0242
O ×4 at 0.6224 0.5882 0.4178
O ×4 at 0.8580 0.5462 0.8882
O ×4 at 0.8533 0.4738 0.3800
O ×4 at 0.8721 0.7593 0.5827
Volume 247.8 Å³ per formula unit, formation energy -2.394 eV/atom